## Relaxed crystal structure (computed, ±0.05 eV per atom)

### ZnSnSb2
Space group P-4m2 (No. 115), 4 atoms in the conventional cell
Cell: a = 4.439 Å, c = 6.214 Å
Zn ×1 at 0.0000 0.0000 0.5000
Sn ×1 at 0.5000 0.5000 0.0000
Sb ×2 at 0.0000 0.5000 0.7246
Volume 122.4 Å³ per formula unit, formation energy -0.39 eV per formula unit
Same arrangement of atoms: In2AsP, InGaAs2, Mg2SeS, ZnSnP2

---

## Relaxed crystal structures (±0.05 eV/atom)

### CuMo6Se8
Space group R-3 (No. 148), 45 atoms in the conventional cell
Cell: a = 9.649 Å, c = 10.930 Å
Cu ×3 at 0.3333 0.6667 0.6667; neighbours 2 Se at 2.32 Å
Mo ×18 at 0.4962 0.3137 0.7284; neighbours 5 Se at 2.52–2.62 Å, 4 Mo at 2.70–2.77 Å
Se ×6 at 0.6667 0.3333 0.5454; neighbours 1 Cu at 2.32 Å, 3 Mo at 2.54 Å
Se ×18 at 0.9936 0.3752 0.7473; neighbours 4 Mo at 2.52–2.62 Å
Volume 293.8 Å³ per formula unit, formation energy -0.534 eV/atom

### Ba3LaI9
Space group Pc (No. 7), 52 atoms in the conventional cell
Cell: a = 8.520 Å, b = 7.850 Å, c = 32.990 Å, β = 91.85 °
Ba ×2 at 0.6752 0.9685 0.0669; neighbours 7 I at 3.40–3.54 Å
Ba ×2 at 0.7017 0.0026 0.3077; neighbours 8 I at 3.38–3.65 Å
Ba ×2 at 0.3209 0.9806 0.4290; neighbours 8 I at 3.38–4.29 Å
Ba ×2 at 0.2852 0.9793 0.1921; neighbours 8 I at 3.39–3.77 Å
Ba ×2 at 0.2144 0.5296 0.3076; neighbours 8 I at 3.36–3.68 Å
Ba ×2 at 0.1773 0.5206 0.0705; neighbours 8 I at 3.37–4.44 Å
La ×2 at 0.7979 0.5227 0.1937; neighbours 8 I at 3.19–3.42 Å
La ×2 at 0.8256 0.5492 0.4328; neighbours 7 I at 3.21–3.36 Å
I ×2 at 0.9741 0.8054 0.1322; neighbours 1 La at 3.39 Å, 3 Ba at 3.52 Å
I ×2 at 0.9835 0.8218 0.2482; neighbours 1 La at 3.33 Å, 3 Ba at 3.45–3.57 Å
I ×2 at 0.9961 0.8190 0.3715; neighbours 1 La at 3.30 Å, 3 Ba at 3.53–3.65 Å
I ×2 at 0.8957 0.7100 0.0064; neighbours 1 La at 3.21 Å, 2 Ba at 3.45–3.48 Å
I ×2 at 0.8417 0.3354 0.1063; neighbours 1 La at 3.27 Å, 2 Ba at 3.45 Å
I ×2 at 0.8402 0.4005 0.2931; neighbours 2 Ba at 3.36 Å, 1 La at 3.42 Å
I ×2 at 0.6484 0.1531 0.2036; neighbours 1 La at 3.19 Å, 2 Ba at 3.39–3.65 Å
I ×2 at 0.6564 0.2028 0.4011; neighbours 1 La at 3.23 Å, 2 Ba at 3.49 Å
I ×2 at 0.5832 0.7371 0.4903; neighbours 1 La at 3.21 Å, 2 Ba at 3.49–3.53 Å
I ×2 at 0.5041 0.6720 0.1329; neighbours 1 La at 3.37 Å, 3 Ba at 3.54–3.65 Å
I ×2 at 0.5136 0.6867 0.2483; neighbours 1 La at 3.32 Å, 3 Ba at 3.49–3.52 Å
I ×2 at 0.5315 0.6885 0.3710; neighbours 1 La at 3.36 Å, 3 Ba at 3.52–3.59 Å
I ×2 at 0.3998 0.7565 0.0083; neighbours 3 Ba at 3.38–3.42 Å
I ×2 at 0.3335 0.1425 0.0980; neighbours 3 Ba at 3.37–3.40 Å
I ×2 at 0.3152 0.1050 0.3022; neighbours 4 Ba at 3.39–4.29 Å
I ×2 at 0.1547 0.3957 0.2015; neighbours 1 La at 3.20 Å, 3 Ba at 3.47–4.44 Å
I ×2 at 0.1340 0.3580 0.4017; neighbours 1 La at 3.22 Å, 2 Ba at 3.47 Å
I ×2 at 0.0655 0.7639 0.4915; neighbours 1 La at 3.24 Å, 2 Ba at 3.49–3.54 Å
Volume 551.3 Å³ per formula unit, formation energy -1.971 eV/atom

### Fe3P6O20
Space group C222_1 (No. 20), 116 atoms in the conventional cell
Cell: a = 10.054 Å, b = 13.185 Å, c = 12.057 Å
Fe ×4 at 0.8540 0.0000 0.5000; neighbours 4 O at 1.85 Å
Fe ×4 at 0.5000 0.2142 0.2500; neighbours 6 O at 1.85–1.95 Å
Fe ×4 at 0.5000 0.7504 0.2500; neighbours 6 O at 1.96–2.01 Å
P ×8 at 0.5563 0.7009 0.5155; neighbours 4 O at 1.48–1.61 Å
P ×8 at 0.2406 0.9292 0.7729; neighbours 4 O at 1.49–1.61 Å
P ×8 at 0.2310 0.1278 0.6816; neighbours 4 O at 1.48–1.59 Å
O ×8 at 0.6371 0.6812 0.7585; neighbours 1 P at 1.50 Å, 1 Fe at 1.95 Å
O ×8 at 0.5380 0.3880 0.0229; neighbours 1 P at 1.51 Å, 1 Fe at 1.85 Å
O ×8 at 0.8023 0.8409 0.0575; neighbours 2 P at 1.59–1.61 Å
O ×8 at 0.3688 0.8893 0.7284; neighbours 1 P at 1.49 Å, 1 Fe at 1.92 Å
O ×8 at 0.5764 0.7450 0.4037; neighbours 1 P at 1.48 Å, 1 Fe at 2.01 Å
O ×8 at 0.6302 0.3547 0.7879; neighbours 1 P at 1.49 Å, 1 Fe at 1.96 Å
O ×8 at 0.7405 0.9899 0.6199; neighbours 1 P at 1.53 Å, 1 Fe at 1.85 Å
O ×8 at 0.1933 0.0113 0.6818; neighbours 2 P at 1.58–1.61 Å
O ×8 at 0.5183 0.7860 0.5974; neighbours 1 P at 1.54 Å, 1 Fe at 1.85 Å
O ×8 at 0.3754 0.8585 0.2985; neighbours 1 P at 1.48 Å, 1 Fe at 1.99 Å
Volume 399.6 Å³ per formula unit, formation energy -2.183 eV/atom

### LuCrB4
Space group Pbam (No. 55), 24 atoms in the conventional cell
Cell: a = 5.858 Å, b = 11.318 Å, c = 3.389 Å
Lu ×4 at 0.6252 0.8494 0.5000; neighbours 14 B at 2.56–2.70 Å, 4 Cr at 3.00–3.04 Å, 5 Lu at 3.39–3.71 Å
Cr ×4 at 0.6244 0.5810 0.5000; neighbours 10 B at 2.23–2.29 Å, 3 Cr at 2.34–3.39 Å, 4 Lu at 3.00–3.04 Å
B ×4 at 0.7839 0.6848 0.0000; neighbours 3 B at 1.78–1.81 Å, 2 Cr at 2.26 Å, 4 Lu at 2.65–2.68 Å
B ×4 at 0.8645 0.5321 0.0000; neighbours 3 B at 1.72–1.79 Å, 2 Cr at 2.27 Å, 4 Lu at 2.65–2.67 Å
B ×4 at 0.8856 0.9524 0.0000; neighbours 3 B at 1.72 Å, 4 Cr at 2.23 Å, 2 Lu at 2.56 Å
B ×4 at 0.9757 0.8070 0.0000; neighbours 3 B at 1.73–1.81 Å, 2 Cr at 2.29 Å, 4 Lu at 2.60–2.70 Å
Volume 56.2 Å³ per formula unit, formation energy -0.718 eV/atom

### HoTiTaO6
Space group P2_1/c (No. 14), 36 atoms in the conventional cell
Cell: a = 5.169 Å, b = 14.564 Å, c = 5.528 Å, β = 90.29 °
Ho ×4 at 0.7464 0.0002 0.7340; neighbours 8 O at 2.27–2.53 Å
Ta ×4 at 0.8243 0.3311 0.6772; neighbours 6 O at 1.84–2.19 Å
Ti ×4 at 0.3188 0.1649 0.8141; neighbours 6 O at 1.76–2.27 Å
O ×4 at 0.1477 0.2591 0.6341; neighbours 2 Ti at 1.91–2.27 Å, 1 Ta at 1.99 Å
O ×4 at 0.6510 0.2391 0.8668; neighbours 2 Ta at 1.92–2.19 Å, 1 Ti at 2.05 Å
O ×4 at 0.9643 0.9081 0.0664; neighbours 1 Ti at 1.93 Å, 1 Ta at 2.07 Å, 2 Ho at 2.28–2.53 Å
O ×4 at 0.4645 0.5918 0.4404; neighbours 1 Ta at 1.97 Å, 1 Ti at 2.05 Å, 2 Ho at 2.29–2.50 Å
O ×4 at 0.4169 0.0875 0.5884; neighbours 1 Ti at 1.76 Å, 2 Ho at 2.27–2.35 Å
O ×4 at 0.9169 0.4149 0.9115; neighbours 1 Ta at 1.84 Å, 2 Ho at 2.29–2.34 Å
Volume 104.0 Å³ per formula unit, formation energy -3.486 eV/atom

### RbSmO3
Space group Pm-3m (No. 221), 5 atoms in the conventional cell
Cell: a = 4.401 Å
Rb ×1 at 0.5000 0.5000 0.5000; neighbours 12 O at 3.11 Å
Sm ×1 at 0.0000 0.0000 0.0000; neighbours 6 O at 2.20 Å
O ×3 at 0.0000 0.0000 0.5000; neighbours 2 Sm at 2.20 Å, 4 Rb at 3.11 Å
Volume 85.2 Å³ per formula unit, formation energy -1.992 eV/atom
Same arrangement of atoms: RbAuBr3, ThWO3, EuSbO3, KAlH3